# Crystal structures (computed, ±1.2 kcal/mol per atom)

H11O8
Space group P1 (No. 1), 19 atoms in the conventional cell
Cell: a = 4.684 Å, b = 5.236 Å, c = 8.903 Å, α = 95.79 °, β = 104.44 °, γ = 99.98 °
H ×1 at 0.6908 0.5259 0.7119
H ×1 at 0.0612 0.7107 0.5800
H ×1 at 0.3308 0.4106 0.9304
H ×1 at 0.2054 0.5926 0.1462
H ×1 at 0.2239 0.3615 0.5656
H ×1 at 0.6723 0.1870 0.0285
H ×1 at 0.9419 0.4192 0.3075
H ×1 at 0.5919 0.2457 0.7492
H ×1 at 0.8801 0.3258 0.5587
H ×1 at 0.4224 0.9559 0.9271
H ×1 at 0.7316 0.5416 0.1830
O ×1 at 0.8766 0.8782 0.7132
O ×1 at 0.3850 0.6600 0.1118
O ×1 at 0.0635 0.8978 0.6229
O ×1 at 0.2717 0.5808 0.9431
O ×1 at 0.8991 0.4508 0.1989
O ×1 at 0.5894 0.3478 0.6634
O ×1 at 0.5150 0.1372 0.9302
O ×1 at 0.0355 0.4140 0.5153
Volume 205.9 Å³ per formula unit, formation energy -368 kcal/mol

---

H2O
Space group I4_1/amd (No. 141), 24 atoms in the conventional cell, origin choice 2
Cell: a = 4.719 Å, c = 6.858 Å
H ×16 at 0.6643 0.7500 0.5570
O ×8 at 0.5000 0.7500 0.6430
Volume 19.1 Å³ per formula unit, formation energy -76 kcal/mol

---

H2O2
Space group P4_12_12 (No. 92), 16 atoms in the conventional cell
Cell: a = 3.320 Å, c = 11.221 Å
H ×8 at 0.6645 0.2052 0.4919
O ×8 at 0.9757 0.7795 0.2105
Volume 30.9 Å³ per formula unit, formation energy -55 kcal/mol

---

H2O
Space group Cmc2_1 (No. 36), 24 atoms in the conventional cell
Cell: a = 4.424 Å, b = 7.812 Å, c = 7.239 Å
H ×4 at 0.5000 0.8427 0.7920
H ×8 at 0.6768 0.7611 0.5071
H ×4 at 0.5000 0.0345 0.4650
O ×4 at 0.5000 0.8249 0.5509
O ×4 at 0.5000 0.8448 0.9273
Volume 31.3 Å³ per formula unit, formation energy -77 kcal/mol

---

H2O
Space group P2_12_12_1 (No. 19), 36 atoms in the conventional cell
Cell: a = 4.033 Å, b = 8.110 Å, c = 8.214 Å
H ×4 at 0.3545 0.4215 0.4024
H ×4 at 0.7398 0.5886 0.6991
H ×4 at 0.8928 0.6575 0.3239
H ×4 at 0.5730 0.7840 0.9755
H ×4 at 0.0126 0.4604 0.6527
H ×4 at 0.3379 0.7227 0.5347
O ×4 at 0.8756 0.4992 0.7429
O ×4 at 0.4947 0.2566 0.8865
O ×4 at 0.2437 0.6359 0.9952
Volume 22.4 Å³ per formula unit, formation energy -77 kcal/mol

---

H2O
Space group P1 (No. 1), 24 atoms in the conventional cell
Cell: a = 6.025 Å, b = 6.107 Å, c = 6.610 Å, α = 70.16 °, β = 69.92 °, γ = 71.05 °
H ×1 at 0.1018 0.5927 0.9842
H ×1 at 0.3593 0.8562 0.9503
H ×1 at 0.8038 0.3907 0.8157
H ×1 at 0.8225 0.7671 0.2459
H ×1 at 0.1793 0.8602 0.3176
H ×1 at 0.2308 0.9564 0.5982
H ×1 at 0.6893 0.4821 0.5116
H ×1 at 0.6777 0.3247 0.2449
H ×1 at 0.5824 0.7098 0.6067
H ×1 at 0.8056 0.1429 0.4190
H ×1 at 0.3492 0.4230 0.9997
H ×1 at 0.8495 0.9812 0.0331
H ×1 at 0.9866 0.7598 0.5232
H ×1 at 0.4205 0.1006 0.5669
H ×1 at 0.5509 0.7901 0.0817
H ×1 at 0.9979 0.3114 0.9462
O ×1 at 0.0580 0.8971 0.4540
O ×1 at 0.3518 0.9642 0.6611
O ×1 at 0.3903 0.7736 0.0958
O ×1 at 0.2167 0.4534 0.9369
O ×1 at 0.7330 0.5924 0.5622
O ×1 at 0.6597 0.2720 0.4048
O ×1 at 0.8400 0.8131 0.0866
O ×1 at 0.8433 0.2854 0.9536
Volume 26.1 Å³ per formula unit, formation energy -76 kcal/mol

* * *

# Crystal structure (±0.05 eV per atom)

H2O
Space group P4_12_12 (No. 92), 36 atoms in the conventional cell
Cell: a = 6.660 Å, c = 6.730 Å
H ×8 at 0.9866 0.6678 0.5352; neighbours 1 O at 0.98 Å
H ×8 at 0.1147 0.8451 0.4539; neighbours 1 O at 0.98 Å
H ×8 at 0.2983 0.6409 0.6427; neighbours 1 O at 0.98 Å
O ×4 at 0.3919 0.6081 0.7500; neighbours 2 H at 0.98 Å
O ×8 at 0.1099 0.6987 0.4626; neighbours 2 H at 0.98 Å
Volume 24.9 Å³ per formula unit, formation energy -3.34 eV per formula unit